# Crystal structures (calculated, machine-learned potential, ±1.2 kcal/mol per atom)

### Ti8C5
Space group R-3m (No. 166), 39 atoms in the conventional cell
Cell: a = 3.078 Å, c = 57.951 Å
Ti ×6 at 0.3333 0.6667 0.3539; neighbours 6 C at 2.14–2.23 Å, 12 Ti at 2.97–3.08 Å
Ti ×6 at 0.0000 0.0000 0.4390; neighbours 3 C at 2.11 Å, 12 Ti at 2.89–3.10 Å
Ti ×6 at 0.3333 0.6667 0.6049; neighbours 3 C at 2.06 Å, 12 Ti at 2.98–3.10 Å
Ti ×6 at 0.6667 0.3333 0.5217; neighbours 3 C at 2.11 Å, 12 Ti at 2.89–3.08 Å
C ×6 at 0.0000 0.0000 0.3770; neighbours 6 Ti at 2.06–2.23 Å
C ×6 at 0.6667 0.3333 0.4586; neighbours 6 Ti at 2.11 Å
C ×3 at 0.6667 0.3333 0.3333; neighbours 6 Ti at 2.14 Å
Volume 158.5 Å³ per formula unit, formation energy -225 kcal/mol

### LiSc2Al2C2O2
Space group R3m (No. 160), 27 atoms in the conventional cell
Cell: a = 3.215 Å, c = 37.425 Å
Li ×3 at 0.3333 0.6667 0.5573; neighbours 3 O at 2.28 Å
Sc ×3 at 0.6667 0.3333 0.3580; neighbours 6 C at 2.35–2.37 Å, 6 Al at 2.87–2.89 Å, 6 Sc at 3.21 Å
Sc ×3 at 0.0000 0.0000 0.4926; neighbours 6 O at 2.11–2.15 Å
Al ×3 at 0.6667 0.3333 0.6321; neighbours 3 C at 2.01 Å, 3 Sc at 2.89 Å
Al ×3 at 0.3333 0.6667 0.4164; neighbours 1 O at 1.85 Å, 3 C at 1.99 Å, 3 Sc at 2.87 Å
C ×3 at 0.0000 0.0000 0.3973; neighbours 3 Al at 1.99 Å, 3 Sc at 2.37 Å
C ×3 at 0.0000 0.0000 0.6530; neighbours 3 Al at 2.01 Å, 3 Sc at 2.35 Å
O ×3 at 0.3333 0.6667 0.4659; neighbours 1 Al at 1.85 Å, 3 Sc at 2.11 Å
O ×3 at 0.6667 0.3333 0.5218; neighbours 3 Sc at 2.15 Å, 3 Li at 2.28 Å
Volume 111.7 Å³ per formula unit, formation energy -347 kcal/mol

# Crystal structures (±0.05 eV/atom)

### EuNi2SiGe
Space group I4mm (No. 107), 10 atoms in the conventional cell
Cell: a = 4.041 Å, c = 9.843 Å
Eu ×2 at 0.5000 0.5000 0.4991; neighbours 5 Ge at 3.12–3.66 Å, 5 Si at 3.14–3.61 Å, 8 Ni at 3.15–3.22 Å, 4 Eu at 4.04 Å
Si ×2 at 0.0000 0.0000 0.3663; neighbours 4 Ni at 2.30 Å, 1 Ge at 2.57 Å, 5 Eu at 3.14–3.61 Å
Ni ×4 at 0.0000 0.5000 0.2538; neighbours 2 Si at 2.30 Å, 2 Ge at 2.38 Å, 4 Ni at 2.86 Å, 4 Eu at 3.15–3.22 Å
Ge ×2 at 0.5000 0.5000 0.1269; neighbours 4 Ni at 2.38 Å, 1 Si at 2.57 Å, 5 Eu at 3.12–3.66 Å
Volume 80.4 Å³ per formula unit, formation energy -0.618 eV/atom

### W17O47
Space group P2 (No. 3), 64 atoms in the conventional cell
Cell: a = 12.292 Å, b = 3.779 Å, c = 18.793 Å, β = 102.56 °
W ×2 at 0.5304 0.0020 0.8557; neighbours 6 O at 1.81–2.09 Å
W ×2 at 0.6987 0.0009 0.7134; neighbours 6 O at 1.89–2.01 Å
W ×2 at 0.0007 0.0017 0.8068; neighbours 6 O at 1.82–2.12 Å
W ×2 at 0.7813 0.0087 0.5348; neighbours 6 O at 1.82–2.01 Å
W ×2 at 0.0793 0.9655 0.6235; neighbours 6 O at 1.79–2.05 Å
W ×2 at 0.2812 0.0015 0.9593; neighbours 6 O at 1.81–2.05 Å
W ×2 at 0.2600 0.0053 0.7834; neighbours 7 O at 1.88–2.05 Å
W ×2 at 0.3934 0.9985 0.6489; neighbours 6 O at 1.79–2.08 Å
W ×1 at 0.0000 0.0014 0.0000; neighbours 6 O at 1.89–1.96 Å
O ×2 at 0.5237 0.5020 0.8573; neighbours 2 W at 1.89 Å
O ×2 at 0.6987 0.5012 0.7157; neighbours 2 W at 1.89 Å
O ×2 at 0.0079 0.5012 0.8047; neighbours 2 W at 1.89 Å
O ×2 at 0.7828 0.5033 0.5322; neighbours 2 W at 1.87–1.91 Å
O ×2 at 0.0841 0.4895 0.6303; neighbours 2 W at 1.80–1.98 Å
O ×2 at 0.2862 0.5018 0.9561; neighbours 2 W at 1.89 Å
O ×2 at 0.2598 0.5024 0.7828; neighbours 2 W at 1.88–1.90 Å
O ×2 at 0.3880 0.5003 0.6509; neighbours 2 W at 1.89 Å
O ×1 at 0.0000 0.5014 0.0000; neighbours 2 W at 1.89 Å
O ×2 at 0.6077 0.0019 0.9545; neighbours 2 W at 1.88 Å
O ×2 at 0.8410 0.0016 0.0014; neighbours 2 W at 1.81–1.96 Å
O ×2 at 0.9682 0.0012 0.8966; neighbours 2 W at 1.82–1.90 Å
O ×2 at 0.8563 0.0011 0.7551; neighbours 2 W at 1.83–1.93 Å
O ×2 at 0.6410 0.0018 0.8057; neighbours 2 W at 1.81–2.01 Å
O ×2 at 0.0943 0.0007 0.7325; neighbours 3 W at 1.99–2.05 Å
O ×2 at 0.1719 0.0018 0.8598; neighbours 3 W at 1.98–2.12 Å
O ×2 at 0.3730 0.0023 0.8808; neighbours 3 W at 2.04–2.09 Å
O ×2 at 0.4131 0.0020 0.7618; neighbours 3 W at 2.01–2.08 Å
O ×2 at 0.2445 0.9996 0.6749; neighbours 3 W at 1.99–2.05 Å
O ×2 at 0.9294 0.9975 0.5999; neighbours 2 W at 1.80–1.96 Å
O ×2 at 0.1219 0.9973 0.5387; neighbours 2 W at 1.79–2.01 Å
O ×2 at 0.5426 0.0005 0.6641; neighbours 2 W at 1.79–1.94 Å
O ×2 at 0.7225 0.0024 0.6160; neighbours 2 W at 1.82–1.92 Å
O ×2 at 0.6592 0.0013 0.4514; neighbours 2 W at 1.85–1.92 Å
Volume 852.2 Å³ per formula unit, formation energy -2.185 eV/atom

### Fe2ZrN2
Space group P-3m1 (No. 164), 5 atoms in the conventional cell
Cell: a = 3.126 Å, c = 6.745 Å
Zr ×1 at 0.0000 0.0000 0.5000; neighbours 6 N at 2.21 Å
Fe ×2 at 0.6667 0.3333 0.8552; neighbours 3 N at 2.13 Å, 3 Fe at 2.66 Å
N ×2 at 0.6667 0.3333 0.3116; neighbours 3 Fe at 2.13 Å, 3 Zr at 2.21 Å
Volume 57.1 Å³ per formula unit, formation energy -0.608 eV/atom

### Dy2CdTl
Space group Fm-3m (No. 225), 16 atoms in the conventional cell
Cell: a = 7.436 Å
Dy ×8 at 0.2500 0.2500 0.2500; neighbours 4 Cd at 3.22 Å, 4 Tl at 3.22 Å, 6 Dy at 3.72 Å
Tl ×4 at 0.5000 0.5000 0.5000; neighbours 8 Dy at 3.22 Å
Cd ×4 at 0.5000 0.0000 0.5000; neighbours 8 Dy at 3.22 Å
Volume 102.8 Å³ per formula unit, formation energy -0.455 eV/atom